# Crystal structures (calculated, machine-learned potential, ±0.03 eV/atom)

ZrTiO4
Space group P1 (No. 1), 24 atoms in the conventional cell
Cell: a = 4.884 Å, b = 5.350 Å, c = 9.969 Å, α = 94.42 °, β = 92.61 °, γ = 91.04 °
Zr ×1 at 0.0390 0.7264 0.8921; neighbours 7 O at 2.00–2.31 Å
Zr ×1 at 0.9683 0.2868 0.1119; neighbours 8 O at 2.03–2.95 Å
Zr ×1 at 0.0191 0.7107 0.3908; neighbours 7 O at 2.05–2.30 Å
Zr ×1 at 0.4546 0.2122 0.3955; neighbours 7 O at 2.00–2.33 Å
Ti ×1 at 0.9968 0.3020 0.6277; neighbours 6 O at 1.87–2.17 Å
Ti ×1 at 0.4953 0.1861 0.8699; neighbours 6 O at 1.85–2.15 Å
Ti ×1 at 0.5102 0.8298 0.1333; neighbours 6 O at 1.81–2.22 Å
Ti ×1 at 0.5372 0.7905 0.6249; neighbours 6 O at 1.83–2.34 Å
O ×1 at 0.2485 0.5876 0.0455; neighbours 1 Ti at 1.93 Å, 2 Zr at 2.00–2.25 Å
O ×1 at 0.2917 0.5368 0.5369; neighbours 2 Ti at 1.93–2.17 Å, 2 Zr at 2.20–2.33 Å
O ×1 at 0.1978 0.4074 0.2832; neighbours 3 Zr at 2.00–2.10 Å
O ×1 at 0.2334 0.3762 0.7879; neighbours 2 Ti at 1.85–1.94 Å, 1 Zr at 2.31 Å
O ×1 at 0.3302 0.8739 0.7762; neighbours 2 Ti at 1.88–1.99 Å, 1 Zr at 2.06 Å
O ×1 at 0.2483 0.9129 0.2687; neighbours 1 Ti at 1.93 Å, 3 Zr at 2.05–2.95 Å
O ×1 at 0.1989 0.0385 0.5320; neighbours 2 Ti at 1.95–2.34 Å, 2 Zr at 2.14–2.30 Å
O ×1 at 0.2572 0.0706 0.0075; neighbours 2 Ti at 1.97–2.22 Å, 2 Zr at 2.10–2.31 Å
O ×1 at 0.6747 0.8851 0.4635; neighbours 1 Ti at 1.87 Å, 2 Zr at 2.07–2.20 Å
O ×1 at 0.7434 0.9437 0.9852; neighbours 2 Ti at 2.03–2.15 Å, 2 Zr at 2.08–2.37 Å
O ×1 at 0.7290 0.1220 0.7097; neighbours 3 Ti at 1.87–2.09 Å
O ×1 at 0.6852 0.1305 0.2254; neighbours 1 Ti at 1.95 Å, 2 Zr at 2.03–2.10 Å
O ×1 at 0.7573 0.6279 0.2096; neighbours 1 Ti at 1.81 Å, 2 Zr at 2.18–2.29 Å
O ×1 at 0.8066 0.3936 0.4712; neighbours 1 Ti at 1.88 Å, 2 Zr at 2.04–2.19 Å
O ×1 at 0.7586 0.4214 0.9469; neighbours 1 Ti at 1.88 Å, 2 Zr at 2.08–2.23 Å
O ×1 at 0.8187 0.6275 0.7045; neighbours 2 Ti at 1.83–2.07 Å, 1 Zr at 2.14 Å
Volume 64.9 Å³ per formula unit, formation energy -3.518 eV/atom

---

Tl2O3
Space group C2/m (No. 12), 20 atoms in the conventional cell
Cell: a = 6.006 Å, b = 3.467 Å, c = 14.235 Å, β = 97.97 °
Tl ×4 at 0.2750 0.0000 0.3332; neighbours 6 O at 2.15–2.50 Å
Tl ×4 at 0.1247 0.0000 0.8767; neighbours 7 O at 2.13–2.72 Å
O ×4 at 0.4602 0.5000 0.3897; neighbours 3 Tl at 2.15 Å
O ×4 at 0.4229 0.0000 0.7716; neighbours 6 Tl at 2.48–2.50 Å
O ×4 at 0.1883 0.0000 0.0695; neighbours 4 Tl at 2.13–2.72 Å
Volume 73.4 Å³ per formula unit, formation energy -0.706 eV/atom

---

# Crystal structures (±0.7 kcal/mol per atom)

TlO2
Space group P1 (No. 1), 18 atoms in the conventional cell
Cell: a = 3.810 Å, b = 4.139 Å, c = 16.539 Å, α = 90.46 °, β = 90.71 °, γ = 90.74 °
Tl ×1; neighbours 8 O at 2.20–3.08 Å
Tl ×1; neighbours 8 O at 2.19–3.10 Å
Tl ×1; neighbours 7 O at 2.18–3.03 Å
Tl ×1; neighbours 8 O at 2.20–3.09 Å
Tl ×1; neighbours 8 O at 2.19–3.03 Å
Tl ×1; neighbours 8 O at 2.20–3.07 Å
O ×1; neighbours 4 Tl at 2.20–2.28 Å
O ×1; neighbours 1 O at 1.49 Å, 3 Tl at 2.18–2.80 Å
O ×1; neighbours 4 Tl at 2.20–2.29 Å
O ×1; neighbours 1 O at 1.49 Å, 4 Tl at 2.20–3.03 Å
O ×1; neighbours 4 Tl at 2.19–2.29 Å
O ×1; neighbours 1 O at 1.48 Å, 4 Tl at 2.27–3.07 Å
O ×1; neighbours 4 Tl at 2.19–2.35 Å
O ×1; neighbours 1 O at 1.48 Å, 4 Tl at 2.27–3.09 Å
O ×1; neighbours 4 Tl at 2.19–2.28 Å
O ×1; neighbours 1 O at 1.48 Å, 4 Tl at 2.27–3.10 Å
O ×1; neighbours 4 Tl at 2.20–2.33 Å
O ×1; neighbours 1 O at 1.48 Å, 4 Tl at 2.27–3.08 Å
Volume 43.5 Å³ per formula unit, formation energy -35 kcal/mol

---

Tl2O3
Space group Ia-3 (No. 206), 80 atoms in the conventional cell
Cell: a = 10.487 Å
Tl ×8; neighbours 6 O at 2.25 Å
Tl ×24; neighbours 6 O at 2.20–2.30 Å
O ×48; neighbours 4 Tl at 2.20–2.30 Å
Volume 72.1 Å³ per formula unit, formation energy -98 kcal/mol
Same arrangement of atoms: Ba3N2, Nd2O3, Cr2O3, Mg3N2

---

TlO
Space group F-43m (No. 216), 8 atoms in the conventional cell
Cell: a = 5.315 Å
Tl ×4; neighbours 4 O at 2.30 Å
O ×4; neighbours 4 Tl at 2.30 Å
Volume 37.5 Å³ per formula unit, formation energy -24 kcal/mol
Same arrangement of atoms: NpN, IrN, GaBi, MnSn